# Relaxed crystal structures (computed, machine-learned potential, ±0.05 eV/atom)

### TlPd2Se3
Space group P-3m1 (No. 164), 12 atoms in the conventional cell
Cell: a = 7.355 Å, c = 5.582 Å
Tl ×2 at 0.6667 0.3333 0.6467; neighbours 9 Se at 3.13–3.74 Å
Pd ×1 at 0.0000 0.0000 0.0000; neighbours 6 Se at 2.50 Å
Pd ×3 at 0.0000 0.5000 0.0000; neighbours 4 Se at 2.47 Å
Se ×6 at 0.8312 0.1688 0.2292; neighbours 3 Pd at 2.47–2.50 Å, 3 Tl at 3.13–3.74 Å
Volume 130.7 Å³ per formula unit, formation energy -0.414 eV/atom

### Tl2Pd3Se2
Space group R-3m (No. 166), 21 atoms in the conventional cell
Cell: a = 5.729 Å, c = 14.604 Å
Tl ×3 at 0.6667 0.3333 0.3333; neighbours 8 Se at 3.07–3.76 Å
Tl ×3 at 0.0000 0.0000 0.5000; neighbours 6 Se at 3.37 Å
Pd ×9 at 0.8333 0.1667 0.6667; neighbours 2 Se at 2.44 Å
Se ×6 at 0.6667 0.3333 0.5437; neighbours 3 Pd at 2.44 Å, 7 Tl at 3.07–3.76 Å
Volume 138.4 Å³ per formula unit, formation energy -0.421 eV/atom

### Pd4Si
Space group R-3m (No. 166), 15 atoms in the conventional cell
Cell: a = 2.812 Å, c = 31.098 Å
Si ×3 at 0.3333 0.6667 0.6667; neighbours 6 Pd at 2.43 Å
Pd ×6 at 0.6667 0.3333 0.9420; neighbours 3 Si at 2.43 Å, 9 Pd at 2.79–2.81 Å
Pd ×6 at 0.3333 0.6667 0.8689; neighbours 12 Pd at 2.74–2.81 Å
Volume 71.0 Å³ per formula unit, formation energy -0.259 eV/atom